# Relaxed crystal structure (calculated, ±1.2 kcal/mol per atom)

Li3H2N2
Space group P1 (No. 1), 14 atoms in the conventional cell
Cell: a = 4.783 Å, b = 5.418 Å, c = 5.625 Å, α = 118.50 °, β = 107.54 °, γ = 90.25 °
Li ×1 at 0.2830 0.2775 0.4256; neighbours 3 N at 1.88–1.99 Å
Li ×1 at 0.7313 0.8545 0.5751; neighbours 3 N at 1.88–1.99 Å
Li ×1 at 0.2387 0.7007 0.4320; neighbours 3 N at 2.02–2.15 Å
Li ×1 at 0.7762 0.2708 0.5661; neighbours 3 N at 2.02–2.16 Å
Li ×1 at 0.0069 0.8797 0.0001; neighbours 4 N at 2.05–2.10 Å
Li ×1 at 0.5077 0.9954 0.9994; neighbours 4 N at 2.05–2.38 Å
H ×1 at 0.5925 0.5775 0.8533; neighbours 1 N at 1.03 Å
H ×1 at 0.7757 0.3862 0.0736; neighbours 1 N at 1.02 Å
H ×1 at 0.4213 0.7262 0.1462; neighbours 1 N at 1.03 Å
H ×1 at 0.2394 0.3144 0.9282; neighbours 1 N at 1.02 Å
N ×1 at 0.5924 0.6271 0.6984; neighbours 1 H at 1.03 Å, 6 Li at 1.88–2.10 Å
N ×1 at 0.9507 0.2939 0.1289; neighbours 1 H at 1.02 Å, 1 N at 1.54 Å, 4 Li at 1.97–2.36 Å
N ×1 at 0.4213 0.9291 0.3014; neighbours 1 H at 1.03 Å, 6 Li at 1.88–2.10 Å
N ×1 at 0.0626 0.1671 0.8717; neighbours 1 H at 1.02 Å, 1 N at 1.54 Å, 4 Li at 1.96–2.38 Å
Volume 60.1 Å³ per formula unit, formation energy -64 kcal/mol